## Relaxed crystal structures (computed, ±0.03 eV/atom)

### DyMoO4F
Space group P2_1/c (No. 14), 28 atoms in the conventional cell
Cell: a = 5.189 Å, b = 12.274 Å, c = 6.640 Å, β = 112.94 °
Dy ×4 at 0.1388 0.5516 0.7993; neighbours 2 F at 2.22–2.28 Å, 6 O at 2.30–2.41 Å
Mo ×4 at 0.5782 0.3566 0.6301; neighbours 4 O at 1.72–1.81 Å, 1 F at 2.63 Å
O ×4 at 0.4949 0.9309 0.6630; neighbours 1 Mo at 1.81 Å, 2 Dy at 2.35–2.41 Å
O ×4 at 0.6949 0.2758 0.2094; neighbours 1 Mo at 1.74 Å, 1 Dy at 2.30 Å
O ×4 at 0.1933 0.9352 0.9623; neighbours 1 Mo at 1.81 Å, 2 Dy at 2.37–2.39 Å
O ×4 at 0.2641 0.3447 0.4086; neighbours 1 Mo at 1.72 Å, 1 Dy at 2.38 Å
F ×4 at 0.0469 0.0987 0.4632; neighbours 2 Dy at 2.22–2.28 Å, 1 Mo at 2.63 Å
Volume 97.4 Å³ per formula unit, formation energy -2.985 eV/atom

### PbSiO3
Space group P2/c (No. 13), 60 atoms in the conventional cell
Cell: a = 11.180 Å, b = 7.009 Å, c = 12.910 Å, β = 119.84 °
Si ×4 at 0.2506 0.8197 0.4617; neighbours 4 O at 1.61–1.64 Å
Si ×4 at 0.8610 0.5946 0.8919; neighbours 4 O at 1.59–1.64 Å
Si ×4 at 0.5378 0.8740 0.6548; neighbours 4 O at 1.61–1.64 Å
Pb ×4 at 0.7990 0.6948 0.5992; neighbours 5 O at 2.28–2.97 Å
Pb ×4 at 0.4370 0.6160 0.3461; neighbours 5 O at 2.23–3.02 Å
Pb ×4 at 0.1273 0.9396 0.1735; neighbours 6 O at 2.27–2.93 Å
O ×4 at 0.1412 0.9554 0.3549; neighbours 1 Si at 1.62 Å, 3 Pb at 2.27–2.84 Å
O ×4 at 0.2850 0.6301 0.4114; neighbours 1 Si at 1.61 Å, 2 Pb at 2.24–2.44 Å
O ×4 at 0.2478 0.5739 0.1694; neighbours 1 Si at 1.59 Å, 2 Pb at 2.23–2.91 Å
O ×4 at 0.8982 0.7171 0.8040; neighbours 1 Si at 1.63 Å, 3 Pb at 2.31–2.97 Å
O ×4 at 0.3890 0.9466 0.5437; neighbours 2 Si at 1.64 Å
O ×4 at 0.6392 0.0534 0.7128; neighbours 1 Si at 1.61 Å, 2 Pb at 2.27–2.46 Å
O ×4 at 0.6013 0.7085 0.6095; neighbours 1 Si at 1.61 Å, 3 Pb at 2.28–3.02 Å
O ×2 at 0.0000 0.5000 0.5000; neighbours 2 Si at 1.63 Å
O ×2 at 0.5000 0.2266 0.2500; neighbours 2 Si at 1.64 Å
O ×4 at 0.8154 0.2380 0.4546; neighbours 2 Si at 1.63 Å, 1 Pb at 2.93 Å
Volume 73.1 Å³ per formula unit, formation energy -2.398 eV/atom

### Ca7MgMn7FeO20
Space group P1 (No. 1), 144 atoms in the conventional cell
Cell: a = 10.619 Å, b = 10.867 Å, c = 16.693 Å, α = 71.09 °, β = 71.74 °, γ = 89.67 °
Ca: neighbours 8 to 9 O at 2.24–3.14 Å
Mg: neighbours 5 to 6 O at 2.01–2.57 Å
Mn: neighbours 4 to 6 O at 1.81–2.10 Å
Fe: neighbours 6 O at 1.87–2.20 Å
O: neighbours 0 to 2 Mn at 1.81–2.10 Å, 1 to 4 Ca at 2.24–3.14 Å, 0 to 2 Fe at 1.87–2.20 Å, 0 to 2 Mg at 2.01–2.57 Å
Volume 430.2 Å³ per formula unit, formation energy -2.531 eV/atom

### CoPr4S7
Space group P6_3 (No. 173), 24 atoms in the conventional cell
Cell: a = 9.722 Å, c = 6.747 Å
Pr ×2 at 0.6667 0.3333 0.6729; neighbours 7 S at 2.61–3.76 Å
Pr ×6 at 0.2137 0.8402 0.7116; neighbours 8 S at 2.68–3.82 Å
Co ×2 at 0.0000 0.0000 0.5341; neighbours 6 S at 2.49–2.70 Å
S ×6 at 0.0677 0.5530 0.9560; neighbours 5 Pr at 2.68–3.82 Å
S ×2 at 0.6667 0.3333 0.0603; neighbours 4 Pr at 2.61–2.68 Å
S ×6 at 0.2335 0.1293 0.8087; neighbours 2 Co at 2.49–2.70 Å, 4 Pr at 2.80–3.76 Å
Volume 276.1 Å³ per formula unit, formation energy -1.944 eV/atom
Same arrangement of atoms: NiNd4S7, CoNd4S7